Crystal structures (computed, ±0.05 eV/atom)

Cu3Y7Si3Se21
Space group P1 (No. 1), 68 atoms in the conventional cell
Cell: a = 9.859 Å, b = 10.124 Å, c = 18.374 Å, α = 86.82 °, β = 86.51 °, γ = 61.30 °
Y: neighbours 7 to 9 Se at 2.74–3.87 Å
Cu: neighbours 4 to 6 Se at 2.33–2.97 Å, 0 to 1 Cu at 2.45 Å
Si: neighbours 4 Se at 2.21–2.35 Å
Se: neighbours 0 to 1 Se at 2.39–2.47 Å, 0 to 3 Cu at 2.33–2.97 Å, 1 to 4 Y at 2.74–3.87 Å, 0 to 1 Si at 2.21–2.35 Å
Volume 802.4 Å³ per formula unit, formation energy -1.238 eV/atom

TaAsO5
Space group Pnma (No. 62), 28 atoms in the conventional cell
Cell: a = 11.621 Å, b = 5.484 Å, c = 6.844 Å
Ta ×4 at 0.5591 0.2500 0.6613; neighbours 6 O at 1.89–2.02 Å
As ×4 at 0.3458 0.2500 0.0276; neighbours 4 O at 1.66 Å
O ×4 at 0.7050 0.2500 0.5182; neighbours 1 As at 1.67 Å, 1 Ta at 1.96 Å
O ×8 at 0.6231 0.4991 0.8486; neighbours 1 As at 1.66 Å, 1 Ta at 2.02 Å
O ×4 at 0.9143 0.2500 0.6860; neighbours 1 As at 1.66 Å, 1 Ta at 1.98 Å
O ×4 at 0.5000 0.0000 0.5000; neighbours 2 Ta at 1.89 Å
Volume 109.0 Å³ per formula unit, formation energy -2.261 eV/atom

ErH3S3O12
Space group Pbca (No. 61), 152 atoms in the conventional cell
Cell: a = 9.458 Å, b = 16.434 Å, c = 11.884 Å
Er ×8 at 0.3317 0.2300 0.6089; neighbours 8 O at 2.29–2.36 Å
H ×8 at 0.5989 0.4352 0.7564; neighbours 1 O at 0.99 Å
H ×8 at 0.3821 0.4454 0.4272; neighbours 1 O at 0.98 Å
H ×8 at 0.1241 0.5060 0.4201; neighbours 1 O at 0.99 Å
S ×8 at 0.6680 0.3374 0.6567; neighbours 4 O at 1.44–1.55 Å
S ×8 at 0.5942 0.1024 0.4871; neighbours 4 O at 1.44–1.56 Å
S ×8 at 0.4819 0.3390 0.3657; neighbours 4 O at 1.45–1.56 Å
O ×8 at 0.6277 0.3313 0.3301; neighbours 1 S at 1.45 Å, 1 Er at 2.29 Å
O ×8 at 0.5346 0.2946 0.6668; neighbours 1 S at 1.45 Å, 1 Er at 2.30 Å
O ×8 at 0.4434 0.2766 0.4460; neighbours 1 S at 1.45 Å, 1 Er at 2.34 Å
O ×8 at 0.2689 0.3113 0.7595; neighbours 1 S at 1.44 Å, 1 Er at 2.31 Å
O ×8 at 0.1971 0.3363 0.5400; neighbours 1 S at 1.44 Å, 1 Er at 2.31 Å
O ×8 at 0.6377 0.4289 0.6797; neighbours 1 H at 0.99 Å, 1 S at 1.55 Å
O ×8 at 0.4880 0.1280 0.5668; neighbours 1 S at 1.44 Å, 1 Er at 2.29 Å
O ×8 at 0.4778 0.4228 0.4264; neighbours 1 H at 0.98 Å, 1 S at 1.56 Å
O ×8 at 0.7250 0.3380 0.5442; neighbours 1 S at 1.44 Å, 1 Er at 2.36 Å
O ×8 at 0.3837 0.3445 0.2727; neighbours 1 S at 1.45 Å, 1 Er at 2.35 Å
O ×8 at 0.5306 0.0637 0.3893; neighbours 1 S at 1.45 Å
O ×8 at 0.1858 0.4631 0.4513; neighbours 1 H at 0.99 Å, 1 S at 1.56 Å
Volume 230.9 Å³ per formula unit, formation energy -1.815 eV/atom

EuHo2S4
Space group Pnma (No. 62), 28 atoms in the conventional cell
Cell: a = 11.797 Å, b = 3.956 Å, c = 14.189 Å
Eu ×4 at 0.7561 0.7500 0.3395; neighbours 8 S at 3.05–3.29 Å
Ho ×4 at 0.4287 0.7500 0.3898; neighbours 6 S at 2.69–2.74 Å
Ho ×4 at 0.4200 0.7500 0.8981; neighbours 6 S at 2.65–2.75 Å
S ×4 at 0.2092 0.7500 0.8227; neighbours 3 Ho at 2.71–2.73 Å, 2 Eu at 3.06 Å
S ×4 at 0.1321 0.7500 0.5254; neighbours 3 Ho at 2.73–2.75 Å, 2 Eu at 3.05 Å
S ×4 at 0.0198 0.7500 0.2838; neighbours 3 Ho at 2.65–2.69 Å, 2 Eu at 3.21–3.29 Å
S ×4 at 0.4154 0.7500 0.5793; neighbours 3 Ho at 2.69–2.74 Å, 2 Eu at 3.05 Å
Volume 165.5 Å³ per formula unit, formation energy -2.456 eV/atom

* * *

Crystal structures (±0.07 eV per atom)

### Na14Sc4Zr4Si9S3O48
Space group P1 (No. 1), 246 atoms in the conventional cell
Cell: a = 9.094 Å, b = 15.767 Å, c = 21.982 Å, α = 90.43 °, β = 90.19 °, γ = 90.03 °
Na: neighbours 6 to 9 O at 2.31–3.04 Å
Zr: neighbours 6 O at 1.92–2.33 Å
Sc: neighbours 6 O at 1.96–2.42 Å
Si: neighbours 4 O at 1.60–1.66 Å
S: neighbours 4 O at 1.45–1.50 Å
O: neighbours 0 to 1 Si at 1.60–1.66 Å, 0 to 1 Sc at 1.96–2.42 Å, 0 to 3 Na at 2.31–3.04 Å, 0 to 1 S at 1.45–1.50 Å, 0 to 1 Zr at 1.92–2.33 Å
Volume 1050.6 Å³ per formula unit, formation energy -237.90 eV per formula unit

### Li2NbP2O8
Space group P2_1/c (No. 14), 52 atoms in the conventional cell
Cell: a = 7.609 Å, b = 12.322 Å, c = 6.335 Å, β = 98.28 °
Li ×4 at 0.9426 0.7792 0.3740; neighbours 4 O at 2.03–2.36 Å
Li ×4 at 0.4395 0.3857 0.0529; neighbours 5 O at 1.94–2.33 Å
Nb ×4 at 0.7728 0.0812 0.2510; neighbours 6 O at 1.76–2.28 Å
P ×4 at 0.8223 0.4755 0.2605; neighbours 4 O at 1.50–1.58 Å
P ×4 at 0.6482 0.6474 0.4596; neighbours 4 O at 1.49–1.62 Å
O ×4 at 0.9875 0.9612 0.2769; neighbours 1 P at 1.51 Å, 1 Nb at 2.19 Å, 1 Li at 2.36 Å
O ×4 at 0.9112 0.1916 0.3365; neighbours 1 Nb at 1.76 Å, 2 Li at 2.04–2.15 Å
O ×4 at 0.8077 0.5947 0.3492; neighbours 2 P at 1.58–1.62 Å
O ×4 at 0.6924 0.4683 0.0514; neighbours 1 P at 1.54 Å, 2 Li at 2.12–2.18 Å, 1 Nb at 2.17 Å
O ×4 at 0.7654 0.3991 0.4232; neighbours 1 P at 1.50 Å, 1 Nb at 2.08 Å
O ×4 at 0.7144 0.7394 0.0026; neighbours 1 P at 1.49 Å, 2 Li at 1.94–2.03 Å
O ×4 at 0.6321 0.9212 0.1546; neighbours 1 P at 1.52 Å, 1 Li at 2.05 Å, 1 Nb at 2.28 Å
O ×4 at 0.5141 0.1410 0.2121; neighbours 1 P at 1.53 Å, 1 Nb at 2.08 Å, 1 Li at 2.33 Å
Volume 147.0 Å³ per formula unit, formation energy -33.66 eV per formula unit

### Th7Ru3
Space group P6_3mc (No. 186), 20 atoms in the conventional cell
Cell: a = 9.906 Å, c = 6.277 Å
Th ×6 at 0.4586 0.5414 0.2958; neighbours 4 Ru at 2.84–3.53 Å, 11 Th at 3.44–3.82 Å
Th ×6 at 0.2508 0.1254 0.5040; neighbours 4 Ru at 2.84–3.58 Å, 11 Th at 3.61–3.81 Å
Th ×2 at 0.6667 0.3333 0.2937; neighbours 3 Ru at 2.95 Å, 12 Th at 3.57–3.82 Å
Ru ×6 at 0.8134 0.6268 0.0497; neighbours 9 Th at 2.84–3.58 Å
Volume 266.7 Å³ per formula unit, formation energy -3.39 eV per formula unit